## Relaxed crystal structure (computed, ±0.05 eV per atom)

### LaNi
Space group Cmcm (No. 63), 8 atoms in the conventional cell
Cell: a = 3.873 Å, b = 10.741 Å, c = 4.420 Å
La ×4 at 0.0000 0.6364 0.7500; neighbours 7 Ni at 2.97–3.12 Å, 10 La at 3.67–4.42 Å
Ni ×4 at 0.0000 0.9273 0.7500; neighbours 2 Ni at 2.71 Å, 7 La at 2.97–3.12 Å
Volume 46.0 Å³ per formula unit, formation energy -0.56 eV per formula unit